# Crystal structures of BaNd2S4 (computed, from a machine-learned potential, ±5 kJ/mol)

A) I-42d, 166.5 Å³ per formula unit, energy above the lowest 26.4 kJ/mol
   Ba: 8 S at 3.03–3.18 Å
   Nd: 8 S at 2.82–3.18 Å
   S: 4 Nd at 2.82–3.18 Å, 2 Ba at 3.03–3.18 Å
B) Pnma, 183.8 Å³ per formula unit, energy above the lowest 0.0 kJ/mol
   Ba: 8 S at 3.17–3.40 Å
   Nd: 7 S at 2.76–3.61 Å
   Nd: 6 S at 2.76–2.88 Å
   S: 3 Nd at 2.76–2.87 Å, 2 Ba at 3.24–3.40 Å
   S: 4 Nd at 2.86–3.61 Å, 2 Ba at 3.27 Å
   S: 3 Nd at 2.76–2.82 Å, 2 Ba at 3.20 Å
   S: 3 Nd at 2.76–2.84 Å, 2 Ba at 3.17 Å

---

# Crystal structures of BaNd2Ti3O10 (±7 meV/atom)

a) Cmcm, 205.4 Å³ per formula unit, relative energy 6 meV/atom; a = 3.883 Å, b = 27.833 Å, c = 7.602 Å
   Ba: 9 O at 2.65–3.63 Å
   Nd: 10 to 12 O at 2.37–3.04 Å
   Ti: 6 O at 1.74–2.26 Å
   O: 1 to 2 Ti at 1.74–2.26 Å, 0 to 4 Nd at 2.37–3.04 Å, 0 to 3 Ba at 2.65–3.63 Å

b) P-1, 206.0 Å³ per formula unit, relative energy 0 meV/atom; a = 7.596 Å, b = 7.693 Å, c = 14.230 Å, α = 97.8 °, β = 90.2 °, γ = 90.0 °
   Ba: 8 to 9 O at 2.62–3.59 Å
   Nd: 10 to 12 O at 2.31–3.31 Å
   Ti: 6 O at 1.74–2.33 Å
   O: 1 to 2 Ti at 1.74–2.33 Å, 0 to 4 Nd at 2.31–3.31 Å, 0 to 3 Ba at 2.62–3.59 Å

---

# Crystal structures of BaNdEuWO6 (±1.5 kcal/mol)

A) P-1, 148.1 Å³ per formula unit, relative energy 0.0 kcal/mol
   Ba: 12 O at 2.68–3.58 Å
   Nd: 6 O at 2.29–2.33 Å
   Eu: 8 O at 2.55–3.16 Å
   W: 6 O at 1.94–1.99 Å
   O: 1 W at 1.94–1.99 Å, 1 Nd at 2.29–2.33 Å, 1 to 2 Eu at 2.55–3.16 Å, 2 Ba at 2.68–3.58 Å

B) F-43m, 151.1 Å³ per formula unit, relative energy 8.9 kcal/mol
   Ba: 12 O at 2.99 Å
   Nd: 6 O at 2.28 Å
   Eu: 12 O at 2.99 Å
   W: 6 O at 1.95 Å
   O: 1 W at 1.95 Å, 1 Nd at 2.28 Å, 2 Eu at 2.99 Å, 2 Ba at 2.99 Å